Relaxed crystal structures (computed, ±5 kJ/mol per atom)

### YSn3
Space group Fm-3m (No. 225), 16 atoms in the conventional cell
Cell: a = 7.531 Å
Y ×4 at 0.0000 0.5000 0.5000; neighbours 14 Sn at 3.26–3.77 Å
Sn ×4 at 0.0000 0.5000 0.0000; neighbours 8 Sn at 3.26 Å, 6 Y at 3.77 Å
Sn ×8 at 0.2500 0.7500 0.7500; neighbours 4 Sn at 3.26 Å, 4 Y at 3.26 Å
Volume 106.8 Å³ per formula unit, formation energy -73 kJ/mol
Same arrangement of atoms: Ru3Cl, Mg3Ho, OsGe3, SrCd3

---

### Y3Sn
Space group Fm-3m (No. 225), 16 atoms in the conventional cell
Cell: a = 7.592 Å
Y ×4 at 0.5000 0.5000 0.5000; neighbours 8 Y at 3.29 Å, 6 Sn at 3.80 Å
Y ×8 at 0.7500 0.7500 0.7500; neighbours 4 Sn at 3.29 Å, 10 Y at 3.29–3.80 Å
Sn ×4 at 0.5000 0.0000 0.5000; neighbours 14 Y at 3.29–3.80 Å
Volume 109.4 Å³ per formula unit, formation energy -100 kJ/mol
Same arrangement of atoms: Ca3U, Ag3Ge, IrTl3, Cs3Ac

Relaxed crystal structures (±1.2 kcal/mol per atom)

### YSn3
Space group I4/mmm (No. 139), 8 atoms in the conventional cell
Cell: a = 4.427 Å, c = 10.252 Å
Y ×2; neighbours 12 Sn at 3.13–3.39 Å, 4 Y at 4.43 Å
Sn ×2; neighbours 4 Y at 3.13 Å, 8 Sn at 3.39 Å
Sn ×4; neighbours 8 Sn at 3.13–3.39 Å, 4 Y at 3.39 Å
Volume 100.4 Å³ per formula unit, formation energy −44 kcal/mol

---

### Y3Sn
Space group P6_3/mmc (No. 194), 8 atoms in the conventional cell
Cell: a = 6.834 Å, c = 5.483 Å
Y ×6; neighbours 8 Y at 3.32–3.51 Å, 4 Sn at 3.34–3.42 Å
Sn ×2; neighbours 12 Y at 3.34–3.42 Å
Volume 110.9 Å³ per formula unit, formation energy −42 kcal/mol

---

### Y5Sn3
Space group P6_3/mcm (No. 193), 16 atoms in the conventional cell
Cell: a = 8.875 Å, c = 6.511 Å
Y ×6; neighbours 5 Sn at 3.06–3.54 Å, 10 Y at 3.67–3.88 Å
Y ×4; neighbours 6 Sn at 3.17 Å, 8 Y at 3.26–3.82 Å
Sn ×6; neighbours 9 Y at 3.06–3.54 Å
Volume 222.1 Å³ per formula unit, formation energy −168 kcal/mol

---

### YZnSn2
Space group P4/nmm (No. 129), 8 atoms in the conventional cell
Cell: a = 4.299 Å, c = 9.772 Å
Y ×2; neighbours 8 Sn at 3.11–3.25 Å, 4 Zn at 3.26 Å, 4 Y at 4.30 Å
Zn ×2; neighbours 4 Sn at 2.80 Å, 4 Zn at 3.04 Å, 4 Y at 3.26 Å
Sn ×2; neighbours 4 Sn at 3.04 Å, 4 Y at 3.25 Å
Sn ×2; neighbours 4 Zn at 2.80 Å, 4 Y at 3.11 Å
Volume 90.3 Å³ per formula unit, formation energy −51 kcal/mol